## Coordination of Ag by Se alone, 353 crystal sites (computed, machine-learned potential)

neighbours	share
4	62%
3	14%
6	12%
5	7%
2	2%
other	3%

## Coordination of Al by F alone, 396 crystal sites

4: share 3%. 6: share 92%. other: share 5%.

## Coordination of Al by Te alone, 46 crystal sites

neighbours  share
4           98%
6           2%

## Coordination of As by F alone, 417 crystal sites

neighbours  share
6           86%
3           10%
4           3%
other       1%

## Coordination of As by I alone, 23 crystal sites

neighbours  share
6           91%
3           9%

## Coordination of As by Te alone, 34 crystal sites

| neighbours | share |
| --- | --- |
| 3 | 44% |
| 4 | 6% |
| 5 | 26% |
| 6 | 24% |